# Average voltages against Li, lowest structures at 0 K (computed, from a machine-learned potential, ±0.14 V)

| composition without Li | step | Li per unit of it | voltage against Li metal (V) |
| --- | --- | --- | --- |
| CuMnF6 | CuMnF6 to Li2CuMnF6 | 0 to 2 | 4.86 |
| Cu2F7 | LiCu2F7 to Li2Cu2F7 | 1 to 2 | 6.44 |
| Cu5F12 | LiCu5F12 to Li2Cu5F12 | 1 to 2 | 5.78 |
| FeF3 | FeF3 to LiFe2F6 | 0 to 0.5 | 3.68 |
| FeF3 | LiFe2F6 to LiFeF3 | 0.5 to 1 | 3.08 |

---

composition without Li,step,Li per unit of it,voltage against Li metal (V)
K2CrF6,K2CrF6 to K2LiCrF6,0 to 1,5.67
K2MnF6,K2MnF6 to K2LiMnF6,0 to 1,4.73
K2NiF6,K2NiF6 to K2LiNiF6,0 to 1,5.66

---

# Average voltages against Li, lowest structures at 0 K (±0.13 V)

- MnF4: step MnF4 to LiMnF4, Li per unit of it 0 to 1, voltage against Li metal 6.02 V
- MnF4: step LiMnF4 to Li2MnF4, Li per unit of it 1 to 2, voltage against Li metal 4.07 V

---

NbF6: step LiNbF6 to Li2NbF6; Li per unit of it 1 to 2; voltage against Li metal 2.68 V. NiF3: step NiF3 to LiNiF3; Li per unit of it 0 to 1; voltage against Li metal 6.17 V.